## Mixtures of solids and their lowest-energy products at 0 K (calculated)

GeSe2 + Tm2Se3: no products of lower energy found
3 IrO2 + 4 Pm -> 3 Ir + 2 Pm2O3   -30.26 ± 0.3 eV
FeI2 + BeI2: no products of lower energy found
CaSe + BaSe: no products of lower energy found
Nd2O3 + Er2O3: no products of lower energy found
Tb2O3 + HfO2: no products of lower energy found
MoO3 + 2 In -> Mo + In2O3   -1.82 ± 0.12 eV
B2S3 + TcS2: no products of lower energy found
FeI2 + AlI3: no products of lower energy found
H2O + Cu: no products of lower energy found

## Median bond lengths in relaxed crystals

bond	neighbours	average length, median (Å)	average length, middle 80% (Å)	crystals	example
Ge(IV)–Se	4	2.35	2.33–2.37	32	LiGaGe2Se6

## Mixtures of solids and their lowest-energy products at 0 K

GeSe2 + 2 Eu → Ge + 2 EuSe   -196 ± 4 kcal/mol
TiF4 + MnF4: no products of lower energy found

GeSe2 + MoSe2: no products of lower energy found
PdI2 + NaI: no products of lower energy found
3 TiSe2 + 2 Cd -> 2 CdSe + Ti3Se4   -136 ± 40 kJ/mol
5 PuF4 + 2 Nb -> Nb2F5 + 5 PuF3   -694 ± 50 kJ/mol

GeSe2 + W = Ge + WSe2   -22 ± 4 kcal/mol
NdF3 + Zn: no products of lower energy found

## Relaxed crystal structures (±0.05 eV per atom)

### Na6Mg2Si3Ge2S3O24
Space group P1 (No. 1), 120 atoms in the conventional cell
Cell: a = 8.524 Å, b = 8.732 Å, c = 22.204 Å, α = 90.14 °, β = 91.86 °, γ = 118.59 °
Na: neighbours 6 to 8 O at 2.18–3.05 Å
Mg: neighbours 5 to 6 O at 1.90–2.56 Å
Si: neighbours 4 O at 1.56–1.74 Å
Ge: neighbours 4 to 6 O at 1.73–2.03 Å
S: neighbours 4 O at 1.43–1.56 Å
O: neighbours 0 to 1 Si at 1.56–1.74 Å, 0 to 1 Mg at 1.90–2.56 Å, 0 to 3 Na at 2.18–3.05 Å, 0 to 1 S at 1.43–1.56 Å, 0 to 1 Ge at 1.73–2.03 Å
Volume 483.4 Å³ per formula unit, formation energy -91.48 eV per formula unit

### Mn6Ni16Si7
Space group Fm-3m (No. 225), 116 atoms in the conventional cell
Cell: a = 11.087 Å
Mn ×24 at 0.0000 0.8032 0.0000; neighbours 8 Ni at 2.63–2.76 Å, 4 Si at 2.83 Å, 4 Mn at 3.09 Å
Si ×4 at 0.5000 0.0000 0.0000; neighbours 8 Ni at 2.26 Å
Si ×24 at 0.7500 0.5000 0.7500; neighbours 8 Ni at 2.26–2.45 Å, 4 Mn at 2.83 Å
Ni ×32 at 0.8334 0.8334 0.8334; neighbours 3 Si at 2.26 Å, 6 Ni at 2.51–2.61 Å, 3 Mn at 2.63 Å
Ni ×32 at 0.6176 0.6176 0.6176; neighbours 4 Si at 2.26–2.45 Å, 6 Ni at 2.51–2.61 Å, 3 Mn at 2.76 Å
Volume 340.7 Å³ per formula unit, formation energy -14.26 eV per formula unit
Same arrangement of atoms: Mg6Cu16Si7, Mg6Ni16Ge7, Na6Au7Cd16, Mn6Ni16P7

### YCrW2O8
Space group Pc (No. 7), 24 atoms in the conventional cell
Cell: a = 5.101 Å, b = 5.664 Å, c = 10.787 Å, β = 113.14 °
Y ×2 at 0.9817 0.7937 0.7557; neighbours 8 O at 2.19–3.15 Å
Cr ×2 at 0.4877 0.1754 0.7505; neighbours 6 O at 2.02–2.54 Å
W ×2 at 0.7717 0.2982 0.5085; neighbours 6 O at 1.85–2.12 Å
W ×2 at 0.2521 0.3495 0.9909; neighbours 6 O at 1.80–2.19 Å
O ×2 at 0.2567 0.1388 0.8657; neighbours 1 W at 1.81 Å, 1 Cr at 2.03 Å, 1 Y at 2.43 Å
O ×2 at 0.7267 0.1146 0.6425; neighbours 1 W at 1.87 Å, 1 Cr at 2.02 Å, 1 Y at 2.29 Å
O ×2 at 0.8782 0.5362 0.3835; neighbours 2 W at 1.91–2.12 Å, 1 Y at 2.50 Å, 1 Cr at 2.54 Å
O ×2 at 0.1651 0.6225 0.1134; neighbours 2 W at 1.93–2.19 Å, 1 Cr at 2.07 Å, 1 Y at 3.15 Å
O ×2 at 0.7475 0.9286 0.8811; neighbours 1 W at 1.85 Å, 1 Cr at 2.06 Å, 1 Y at 2.26 Å
O ×2 at 0.2132 0.8443 0.6148; neighbours 1 W at 1.80 Å, 1 Y at 2.28 Å, 1 Cr at 2.45 Å
O ×2 at 0.3659 0.6275 0.9024; neighbours 2 W at 1.98–2.04 Å, 1 Y at 2.19 Å
O ×2 at 0.6535 0.4061 0.0911; neighbours 2 W at 1.93–2.09 Å, 1 Y at 2.21 Å
Volume 143.3 Å³ per formula unit, formation energy -30.40 eV per formula unit